## Relaxed crystal structures (calculated, ±0.7 kcal/mol per atom)

### NaFeBr4
Space group Pnma (No. 62), 24 atoms in the conventional cell
Cell: a = 13.631 Å, b = 7.396 Å, c = 7.296 Å
Na ×4; neighbours 6 Br at 2.93–3.03 Å
Fe ×4; neighbours 4 Br at 2.32–2.36 Å
Br ×4; neighbours 1 Fe at 2.34 Å, 1 Na at 3.02 Å
Br ×8; neighbours 1 Fe at 2.36 Å, 2 Na at 3.01–3.03 Å
Br ×4; neighbours 1 Fe at 2.32 Å, 1 Na at 2.93 Å
Volume 183.9 Å³ per formula unit, formation energy -145 kcal/mol

### Fe3Br8O16
Space group P1 (No. 1), 27 atoms in the conventional cell
Cell: a = 5.938 Å, b = 8.231 Å, c = 10.177 Å, α = 91.05 °, β = 97.96 °, γ = 107.88 °
Fe ×1; neighbours 5 O at 1.89–2.12 Å
Fe ×1; neighbours 5 O at 1.81–2.13 Å
Fe ×1; neighbours 4 O at 1.64–2.15 Å
Br ×1; neighbours 3 O at 1.61–2.03 Å
Br ×1; neighbours 2 O at 1.73–1.75 Å
Br ×1; neighbours 2 O at 1.70–1.82 Å
Br ×1; neighbours 2 O at 1.72–1.77 Å
Br ×1; neighbours 2 O at 1.70–1.75 Å
Br ×1; neighbours 1 O at 1.81 Å
Br ×1; neighbours 2 O at 1.73 Å
Br ×1; neighbours 1 O at 1.80 Å
O ×1; neighbours 1 Br at 1.72 Å, 1 Fe at 1.96 Å
O ×1; neighbours 1 Br at 1.75 Å, 1 Fe at 1.90 Å
O ×1; neighbours 1 Br at 1.73 Å, 1 Fe at 1.95 Å
O ×1; neighbours 1 Br at 1.77 Å, 2 Fe at 2.12–2.15 Å
O ×1; neighbours 2 Fe at 1.79–1.81 Å
O ×1; neighbours 1 Br at 1.73 Å, 1 Fe at 1.99 Å
O ×1; neighbours 1 Fe at 1.64 Å
O ×1; neighbours 1 Br at 1.70 Å, 1 Fe at 2.13 Å
O ×1; neighbours 1 Br at 1.80 Å, 1 Fe at 1.90 Å
O ×1; neighbours 1 Br at 1.73 Å
O ×1; neighbours 1 Br at 1.81 Å, 1 Fe at 1.93 Å
O ×1; neighbours 2 Br at 1.75–2.03 Å
O ×1; neighbours 1 Br at 1.70 Å
O ×1; neighbours 1 Br at 1.68 Å, 1 Fe at 2.02 Å
O ×1; neighbours 1 Br at 1.61 Å
O ×1; neighbours 1 Br at 1.82 Å, 1 Fe at 1.89 Å
Volume 467.9 Å³ per formula unit, formation energy -72 kcal/mol

### Pb4Fe3BrO8
Space group P4/mmm (No. 123), 16 atoms in the conventional cell
Cell: a = 3.911 Å, c = 15.400 Å
Fe ×2; neighbours 5 O at 1.85–2.02 Å
Fe ×1; neighbours 6 O at 1.96–2.04 Å
Pb ×2; neighbours 8 O at 2.63–2.78 Å
Pb ×2; neighbours 4 O at 2.39 Å, 4 Br at 3.38 Å
Br ×1; neighbours 8 Pb at 3.38 Å
O ×4; neighbours 2 Fe at 2.02 Å, 2 Pb at 2.39 Å
O ×2; neighbours 2 Fe at 1.85–2.04 Å, 4 Pb at 2.78 Å
O ×2; neighbours 2 Fe at 1.96 Å, 4 Pb at 2.63 Å
Volume 235.5 Å³ per formula unit, formation energy -506 kcal/mol

### Fe7Sb10Br8O18
Space group P-1 (No. 2), 43 atoms in the conventional cell
Cell: a = 9.879 Å, b = 9.950 Å, c = 10.065 Å, α = 72.66 °, β = 64.44 °, γ = 64.74 °
Fe ×2; neighbours 3 O at 2.08–2.19 Å, 3 Br at 2.59–2.78 Å
Fe ×2; neighbours 4 O at 2.01–2.18 Å, 2 Br at 2.59–2.99 Å
Fe ×2; neighbours 4 O at 2.02–2.19 Å, 2 Br at 2.76–2.82 Å
Fe ×1; neighbours 2 O at 1.91 Å, 4 Br at 2.68–2.83 Å
Sb ×2; neighbours 3 O at 1.93–2.04 Å
Sb ×2; neighbours 4 O at 2.00–2.16 Å
Sb ×2; neighbours 3 O at 1.97–2.06 Å, 1 Br at 3.08 Å
Sb ×2; neighbours 4 O at 2.00–2.23 Å
Sb ×2; neighbours 3 O at 1.97–1.99 Å
Br ×2; neighbours 2 Fe at 2.59–2.76 Å
Br ×2; neighbours 2 Fe at 2.59–2.82 Å, 1 Sb at 3.08 Å
Br ×2; neighbours 2 Fe at 2.68–2.78 Å
Br ×2; neighbours 3 Fe at 2.65–2.99 Å
O ×2; neighbours 1 Sb at 2.00 Å, 3 Fe at 2.04–2.19 Å
O ×2; neighbours 2 Sb at 2.03–2.04 Å, 1 Fe at 2.09 Å
O ×2; neighbours 1 Sb at 1.97 Å, 3 Fe at 2.05–2.19 Å
O ×2; neighbours 2 Sb at 1.97–2.23 Å, 2 Fe at 2.17 Å
O ×2; neighbours 1 Fe at 2.02 Å, 2 Sb at 2.06 Å
O ×2; neighbours 1 Fe at 1.91 Å, 2 Sb at 1.99–2.11 Å
O ×2; neighbours 3 Sb at 1.98–2.16 Å
O ×2; neighbours 2 Sb at 1.93–1.99 Å
O ×2; neighbours 2 Sb at 2.00–2.03 Å, 1 Fe at 2.01 Å
Volume 799.4 Å³ per formula unit, formation energy -1325 kcal/mol


## Relaxed crystal structures (±0.03 eV per atom)

Fe3Sb2Br4O4
Space group Cmce (No. 64), 52 atoms in the conventional cell
Cell: a = 6.300 Å, b = 12.284 Å, c = 14.484 Å
Fe ×8; neighbours 2 O at 1.96 Å, 4 Br at 2.63–3.10 Å
Fe ×4; neighbours 2 O at 1.93 Å, 4 Br at 2.68–2.78 Å
Sb ×8; neighbours 3 O at 1.94–2.02 Å
Br ×8; neighbours 3 Fe at 2.63–2.78 Å
Br ×8; neighbours 3 Fe at 2.68–3.10 Å
O ×8; neighbours 1 Fe at 1.93 Å, 2 Sb at 2.02 Å
O ×8; neighbours 1 Sb at 1.94 Å, 2 Fe at 1.96 Å
Volume 280.2 Å³ per formula unit, formation energy −15.59 eV per formula unit

---

Sr3Fe2Br2O5
Space group I4/mmm (No. 139), 24 atoms in the conventional cell
Cell: a = 3.944 Å, c = 25.281 Å
Sr ×4; neighbours 4 O at 2.52 Å, 5 Br at 3.10–3.90 Å
Sr ×2; neighbours 12 O at 2.79–2.89 Å
Fe ×4; neighbours 5 O at 1.87–1.99 Å, 1 Br at 3.18 Å
Br ×4; neighbours 5 Sr at 3.10–3.90 Å, 1 Fe at 3.18 Å
O ×8; neighbours 2 Fe at 1.99 Å, 4 Sr at 2.52–2.89 Å
O ×2; neighbours 2 Fe at 1.87 Å, 4 Sr at 2.79 Å
Volume 196.6 Å³ per formula unit, formation energy −29.63 eV per formula unit